Crystal structure (computed, machine-learned potential, ±0.03 eV per atom)

### Li3CoCr3O8
Space group C2/m (No. 12), 30 atoms in the conventional cell
Cell: a = 9.889 Å, b = 5.706 Å, c = 5.838 Å, β = 125.15 °
Li ×2; neighbours 6 O at 2.11–2.15 Å
Li ×4; neighbours 6 O at 2.08–2.12 Å
Cr ×4; neighbours 6 O at 1.97 Å
Cr ×2; neighbours 6 O at 1.89–1.91 Å
Co ×2; neighbours 6 O at 1.94 Å
O ×4; neighbours 3 Cr at 1.89–1.98 Å, 2 Li at 2.12 Å
O ×4; neighbours 1 Co at 1.94 Å, 2 Cr at 1.97 Å, 3 Li at 2.11 Å
O ×8; neighbours 2 Cr at 1.91–1.98 Å, 1 Co at 1.94 Å, 2 Li at 2.08–2.15 Å
Volume 134.7 Å³ per formula unit, formation energy -31.84 eV per formula unit